## Relaxed crystal structure (calculated, from a machine-learned potential, ±5 kJ/mol per atom)

### Ca3Mo2N4
Space group P-1 (No. 2), 18 atoms in the conventional cell
Cell: a = 5.485 Å, b = 6.766 Å, c = 7.360 Å, α = 71.74 °, β = 88.27 °, γ = 88.67 °
Ca ×2 at 0.9235 0.9546 0.2280; neighbours 5 N at 2.32–3.10 Å
Ca ×2 at 0.5126 0.7338 0.0207; neighbours 6 N at 2.47–3.00 Å
Ca ×2 at 0.2699 0.6152 0.4171; neighbours 6 N at 2.26–2.81 Å
Mo ×2 at 0.3870 0.1693 0.3920; neighbours 4 N at 1.94–2.40 Å, 1 Mo at 2.65 Å
Mo ×2 at 0.0422 0.5944 0.8119; neighbours 4 N at 1.98–2.13 Å, 1 Mo at 2.69 Å
N ×2 at 0.4828 0.9371 0.2829; neighbours 2 Mo at 2.03–2.40 Å, 5 Ca at 2.40–3.10 Å
N ×2 at 0.0564 0.6962 0.0581; neighbours 2 Mo at 1.98–2.13 Å, 5 Ca at 2.52–3.00 Å
N ×2 at 0.0721 0.2740 0.4627; neighbours 2 Mo at 1.97–2.05 Å, 3 Ca at 2.26–2.50 Å
N ×2 at 0.3986 0.6000 0.7303; neighbours 2 Mo at 1.94–2.03 Å, 4 Ca at 2.40–2.71 Å
Volume 129.6 Å³ per formula unit, formation energy -484 kJ/mol